Solid-state reactions, energies at 0 K (calculated, machine-learned potential)

4 CsBr + HfS2 = 2 Cs2S + HfBr4   164 ± 6 kcal/mol
La2S3 + 2 NdN = 2 LaN + Nd2S3   24 ± 7 kcal/mol
Y2Se3 + Gd2O3 = Y2O3 + Gd2Se3   -17 ± 7 kcal/mol
4 KF + ZrO2 = 2 K2O + ZrF4   180 ± 4 kcal/mol
Li2Te + CdCl2 = 2 LiCl + CdTe   -43 ± 4 kcal/mol
2 KCl + SrO = K2O + SrCl2   67 ± 2 kcal/mol

---

SrI2 + ZnS = SrS + ZnI2
Formation energies (kcal/mol): SrI2 -136; ZnS -48; SrS -115; ZnI2 -52.
ΔE = 1×(-115) + 1×(-52) − 1×(-136) − 1×(-48) = 17 ± 3 kcal/mol

3 Na2O + 2 ScBr3 = 6 NaBr + Sc2O3
Formation energies (kcal/mol): Na2O -99; ScBr3 -170; NaBr -85; Sc2O3 -459.
ΔE = 6×(-85) + 1×(-459) − 3×(-99) − 2×(-170) = -332 ± 7 kcal/mol

AlI3 + GaF3 = AlF3 + GaI3
Formation energies (kcal/mol): AlI3 -72.4; GaF3 -271.3; AlF3 -362.1; GaI3 -53.7.
ΔE = 1×(-362.1) + 1×(-53.7) − 1×(-72.4) − 1×(-271.3) ≈ -72 ± 1.3 kcal/mol

---

BeSe + MgCl2 -> BeCl2 + MgSe
Formation energies (kcal/mol): BeSe -48.57; MgCl2 -153.81; BeCl2 -119.70; MgSe -70.21.
ΔE = 1×(-119.70) + 1×(-70.21) − 1×(-48.57) − 1×(-153.81) ≈ 12 ± 3 kcal/mol

3 Li2Se + 2 NdCl3 -> 6 LiCl + Nd2Se3
Formation energies (kcal/mol): Li2Se -100.5; NdCl3 -248.0; LiCl -98.0; Nd2Se3 -254.3.
ΔE = 6×(-98.0) + 1×(-254.3) − 3×(-100.5) − 2×(-248.0) ≈ -45 ± 12 kcal/mol

3 ZnS + La2O3 -> 3 ZnO + La2S3
Formation energies (kcal/mol): ZnS -48; La2O3 -428; ZnO -84; La2S3 -287.
ΔE = 3×(-84) + 1×(-287) − 3×(-48) − 1×(-428) = 33 ± 6 kcal/mol

---

Na2Te + K2S → Na2S + K2Te
Formation energies (eV): Na2Te -3.33; K2S -3.76; Na2S -3.85; K2Te -3.56.
ΔE = 1×(-3.85) + 1×(-3.56) − 1×(-3.33) − 1×(-3.76) = -0.32 ± 0.18 eV

3 BeO + 2 GaCl3 → 3 BeCl2 + Ga2O3
Formation energies (eV): BeO -6.33; GaCl3 -5.41; BeCl2 -5.19; Ga2O3 -11.39.
ΔE = 3×(-5.19) + 1×(-11.39) − 3×(-6.33) − 2×(-5.41) = 2.85 ± 0.2 eV

3 Rb2O + Y2S3 → 3 Rb2S + Y2O3
Formation energies (eV): Rb2O -3.358; Y2S3 -12.183; Rb2S -3.636; Y2O3 -19.940.
ΔE = 3×(-3.636) + 1×(-19.940) − 3×(-3.358) − 1×(-12.183) ≈ -8.59 ± 0.3 eV

3 K2Te + 2 YCl3 → 6 KCl + Y2Te3
Formation energies (eV): K2Te -3.56; YCl3 -10.55; KCl -4.53; Y2Te3 -8.41.
ΔE = 6×(-4.53) + 1×(-8.41) − 3×(-3.56) − 2×(-10.55) = -3.81 ± 0.5 eV

2 Al2Te3 + 3 HfS2 → 2 Al2S3 + 3 HfTe2
Formation energies (eV): Al2Te3 -2.827; HfS2 -5.339; Al2S3 -6.615; HfTe2 -2.971.
ΔE = 2×(-6.615) + 3×(-2.971) − 2×(-2.827) − 3×(-5.339) ≈ -0.47 ± 0.6 eV

Na2Te + CdI2 → 2 NaI + CdTe
Formation energies (eV): Na2Te -3.332; CdI2 -2.130; NaI -3.005; CdTe -1.063.
ΔE = 2×(-3.005) + 1×(-1.063) − 1×(-3.332) − 1×(-2.130) ≈ -1.61 ± 0.18 eV

---

BeSe + CdS ⟶ BeS + CdSe   -11 ± 3 kcal/mol
MgTe + CaS ⟶ MgS + CaTe   -5 ± 3 kcal/mol
2 CsF + BaBr2 ⟶ 2 CsBr + BaF2   -37 ± 1.2 kcal/mol
2 Li3N + Lu2Se3 ⟶ 3 Li2Se + 2 LuN   -162 ± 10 kcal/mol
3 SrCl2 + Cd3N2 ⟶ Sr3N2 + 3 CdCl2   195 ± 11 kcal/mol
2 Ag3N + Y2O3 ⟶ 3 Ag2O + 2 YN   105 ± 10 kcal/mol

---

2 Na3N + La2Te3 → 3 Na2Te + 2 LaN
Formation energies (kcal/mol): Na3N 19; La2Te3 -211; Na2Te -77; LaN -65.
ΔE = 3×(-77) + 2×(-65) − 2×(19) − 1×(-211) = -188 ± 10 kcal/mol

2 ScCl3 + Gd2Te3 → Sc2Te3 + 2 GdCl3
Formation energies (kcal/mol): ScCl3 -227.3; Gd2Te3 -189.0; Sc2Te3 -165.0; GdCl3 -242.8.
ΔE = 1×(-165.0) + 2×(-242.8) − 2×(-227.3) − 1×(-189.0) ≈ -7 ± 9 kcal/mol

BeS + CaF2 → BeF2 + CaS
Formation energies (kcal/mol): BeS -61.6; CaF2 -294.6; BeF2 -247.4; CaS -113.6.
ΔE = 1×(-247.4) + 1×(-113.6) − 1×(-61.6) − 1×(-294.6) ≈ -5 ± 3 kcal/mol

2 Rb2S + ZrBr4 → 4 RbBr + ZrS2
Formation energies (kcal/mol): Rb2S -84; ZrBr4 -167; RbBr -93; ZrS2 -121.
ΔE = 4×(-93) + 1×(-121) − 2×(-84) − 1×(-167) = -158 ± 6 kcal/mol

3 MgCl2 + 2 GdN → Mg3N2 + 2 GdCl3
Formation energies (kcal/mol): MgCl2 -154; GdN -81; Mg3N2 -105; GdCl3 -243.
ΔE = 1×(-105) + 2×(-243) − 3×(-154) − 2×(-81) = 33 ± 10 kcal/mol

3 ZnCl2 + Gd2Te3 → 3 ZnTe + 2 GdCl3
Formation energies (kcal/mol): ZnCl2 -100.4; Gd2Te3 -189.0; ZnTe -28.0; GdCl3 -242.8.
ΔE = 3×(-28.0) + 2×(-242.8) − 3×(-100.4) − 1×(-189.0) ≈ -79 ± 10 kcal/mol